Crystal structures (calculated, ±0.03 eV per atom)

### Ba8Ce3Sb4O24
Space group I4/mmm (No. 139), 78 atoms in the conventional cell
Cell: a = 8.427 Å, c = 16.931 Å
Ba ×16 at 0.2291 0.2291 0.1158
Ce ×4 at 0.0000 0.5000 0.2500
Ce ×2 at 0.0000 0.0000 0.5000
Sb ×4 at 0.5000 0.5000 0.2452
Sb ×4 at 0.0000 0.5000 0.5000
O ×8 at 0.7388 0.0000 0.5000
O ×4 at 0.0000 0.0000 0.3704
O ×16 at 0.7381 0.5000 0.2463
O ×8 at 0.5000 0.0000 0.3806
O ×8 at 0.5000 0.7725 0.5000
O ×4 at 0.0000 0.0000 0.1406
Volume 601.1 Å³ per formula unit, formation energy −113.49 eV per formula unit

---

### BaSrCeSnO6
Space group F-43m (No. 216), 40 atoms in the conventional cell
Cell: a = 8.464 Å
Ba ×4 at 0.2500 0.7500 0.2500
Sr ×4 at 0.2500 0.7500 0.7500
Ce ×4 at 0.5000 0.5000 0.0000
Sn ×4 at 0.5000 0.0000 0.0000
O ×24 at 0.7589 0.5000 0.0000
Volume 151.6 Å³ per formula unit, formation energy −30.29 eV per formula unit

---

### BaSrCe2O6
Space group Cmmm (No. 65), 20 atoms in the conventional cell
Cell: a = 8.570 Å, b = 8.636 Å, c = 4.441 Å
Ba ×2 at 0.0000 0.0000 0.5000
Sr ×2 at 0.0000 0.5000 0.5000
Ce ×4 at 0.2500 0.2500 0.0000
O ×4 at 0.7500 0.7500 0.5000
O ×4 at 0.1787 0.5000 0.0000
O ×4 at 0.0000 0.8162 0.0000
Volume 164.3 Å³ per formula unit, formation energy −34.57 eV per formula unit

---

### BaSrTbCeO6
Space group P222 (No. 16), 40 atoms in the conventional cell
Cell: a = 8.534 Å, b = 8.591 Å, c = 8.604 Å
Ba ×1 at 0.0000 0.5000 0.5000
Ba ×1 at 0.5000 0.0000 0.0000
Ba ×1 at 0.0000 0.0000 0.0000
Ba ×1 at 0.5000 0.0000 0.5000
Sr ×1 at 0.5000 0.5000 0.0000
Sr ×1 at 0.0000 0.0000 0.5000
Sr ×1 at 0.5000 0.5000 0.5000
Sr ×1 at 0.0000 0.5000 0.0000
Tb ×4 at 0.7512 0.2535 0.2501
Ce ×4 at 0.2489 0.7470 0.7498
O ×4 at 0.8027 0.4963 0.2297
O ×4 at 0.9955 0.2094 0.2983
O ×4 at 0.7053 0.2813 0.4956
O ×4 at 0.7105 0.0046 0.2608
O ×4 at 0.5045 0.2936 0.2074
O ×4 at 0.7920 0.2375 0.0039
Volume 157.7 Å³ per formula unit, formation energy −33.99 eV per formula unit